Crystal structures of TlCl2 (calculated, machine-learned potential, ±0.5 kcal/mol)

A) I4_1/a, 90.7 Å³ per formula unit, energy above the lowest 0.0 kcal/mol
   Tl: 8 Cl at 3.21–3.25 Å
   Tl: 4 Cl at 2.43 Å
   Cl: 3 Tl at 2.43–3.25 Å

B) Cm, 89.0 Å³ per formula unit, energy above the lowest 2.8 kcal/mol
   Tl: 6 Cl at 3.13–3.23 Å
   Tl: 6 Cl at 2.44–2.71 Å
   Cl: 2 Tl at 2.62 Å
   Cl: 3 Tl at 2.44–3.13 Å
   Cl: 3 Tl at 2.47–3.19 Å
   Cl: 4 Tl at 2.71–3.23 Å

Crystal structures of TlCoCl3 (±3 kJ/mol)

a) Pbca, 120.3 Å³ per formula unit, energy above the lowest 0.0 kJ/mol; a = 5.993 Å, b = 13.573 Å, c = 11.835 Å
   Tl (0.241, 0.872, 0.082): 9 Cl at 3.27–3.45 Å
   Co (0.440, 0.877, 0.750): 6 Cl at 2.42–2.45 Å
   Cl (0.188, 0.622, 0.087): 2 Co at 2.43 Å, 3 Tl at 3.35–3.42 Å
   Cl (0.311, 0.254, 0.830): 2 Co at 2.43 Å, 3 Tl at 3.35–3.42 Å
   Cl (0.188, 1.000, 0.831): 2 Co at 2.42–2.44 Å, 3 Tl at 3.27–3.45 Å

b) C2/m, 119.7 Å³ per formula unit, energy above the lowest 0.6 kJ/mol; a = 11.841 Å, b = 6.835 Å, c = 5.918 Å, β = 90.4 °
   Tl (0.333, 0.000, 0.251): 9 Cl at 3.42–3.56 Å
   Co (0.500, 0.500, 0.000): 6 Cl at 2.43 Å
   Co (0.000, 0.000, 0.500): 6 Cl at 2.43 Å
   Cl (0.337, 0.500, 0.248): 2 Co at 2.43 Å, 3 Tl at 3.42–3.56 Å
   Cl (0.081, 0.756, 0.251): 2 Co at 2.43 Å, 3 Tl at 3.42–3.56 Å

c) P6_3cm, 120.3 Å³ per formula unit, energy above the lowest 0.0 kJ/mol; a = 11.800 Å, c = 5.987 Å
   Tl (0.000, 0.665, 0.253): 9 Cl at 3.27–3.45 Å
   Co (0.667, 0.333, 0.550): 6 Cl at 2.43 Å
   Co (0.000, 0.000, 0.434): 6 Cl at 2.43–2.44 Å
   Cl (0.163, 0.000, 0.182): 2 Co at 2.43–2.44 Å, 3 Tl at 3.27–3.45 Å
   Cl (0.171, 0.668, 0.801): 2 Co at 2.43 Å, 3 Tl at 3.37–3.42 Å

d) P6_3/mmc, 119.7 Å³ per formula unit, energy above the lowest 0.6 kJ/mol; a = 6.836 Å, c = 5.917 Å
   Tl (0.333, 0.667, 0.250): 12 Cl at 3.42–3.58 Å
   Co (0.000, 0.000, 0.500): 6 Cl at 2.43 Å
   Cl (0.837, 0.674, 0.250): 2 Co at 2.43 Å, 4 Tl at 3.42–3.58 Å

Crystal structures of TlCrSe2 (±7 meV/atom)

A) R-3m, 94.9 Å³ per formula unit, energy above the lowest 0 meV/atom; a = 3.476 Å, c = 27.202 Å
   Tl (0.000, 0.000, 0.000): 2 Se at 3.07 Å
   Cr (0.333, 0.667, 0.167): 6 Se at 2.48 Å
   Se (0.667, 0.333, 0.220): 3 Cr at 2.48 Å, 1 Tl at 3.07 Å

B) R3m, 87.1 Å³ per formula unit, energy above the lowest 48 meV/atom; a = 3.319 Å, c = 27.409 Å
   Tl (0.333, 0.667, 0.505): 4 Se at 3.09–3.54 Å
   Cr (0.667, 0.333, 0.337): 6 Se at 2.45 Å
   Se (0.000, 0.000, 0.614): 3 Cr at 2.46 Å, 3 Tl at 3.54 Å
   Se (0.333, 0.667, 0.393): 3 Cr at 2.45 Å, 1 Tl at 3.09 Å

Crystal structures of TlCu7S4 (±1.9 kcal/mol)

a) P4/n, 194.6 Å³ per formula unit, relative energy 0.0 kcal/mol
   Tl: 8 S at 3.29–3.31 Å
   Cu: 2 to 4 S at 2.19–2.74 Å
   S: 5 to 6 Cu at 2.19–2.74 Å, 2 Tl at 3.29–3.31 Å
b) P1, 194.6 Å³ per formula unit, relative energy 0.8 kcal/mol
   Tl: 8 S at 3.20–3.43 Å
   Cu: 3 to 4 S at 2.25–2.92 Å
   S: 5 to 7 Cu at 2.25–2.92 Å, 2 Tl at 3.20–3.43 Å

Crystal structures of TlEuMo2O8

A) Pbcn, 190.2 Å³ per formula unit, relative energy 0.0 kcal/mol
   Eu: 8 O at 2.32–2.54 Å
   Tl: 6 O at 2.76–2.91 Å
   Mo: 5 O at 1.72–2.66 Å
   O: 1 Mo at 1.84 Å, 2 Eu at 2.41–2.54 Å
   O: 1 Mo at 1.76 Å, 1 Eu at 2.36 Å
   O: 2 Mo at 1.79–2.66 Å, 1 Eu at 2.32 Å, 1 Tl at 2.91 Å
   O: 1 Mo at 1.72 Å, 2 Tl at 2.76–2.81 Å

B) P4/nnc, 181.6 Å³ per formula unit, relative energy 2.1 kcal/mol
   Eu: 8 O at 2.40 Å
   Tl: 8 O at 2.97 Å
   Mo: 4 O at 1.77 Å
   O: 1 Mo at 1.77 Å, 1 Eu at 2.40 Å, 1 Tl at 2.97 Å

Crystal structures of TlFeBr3 (±7 meV/atom)

a) Pnma, 136.0 Å³ per formula unit, energy above the lowest 0 meV/atom
   Tl: 8 Br at 3.30–3.46 Å
   Fe: 6 Br at 2.52–2.70 Å
   Br: 2 Fe at 2.64 Å, 3 Tl at 3.38 Å
   Br: 1 Fe at 2.52 Å, 4 Tl at 3.30–3.34 Å
   Br: 3 Fe at 2.63–2.70 Å, 1 Tl at 3.46 Å

b) P6_3, 142.0 Å³ per formula unit, energy above the lowest 21 meV/atom
   Tl: 8 Br at 3.30–3.63 Å
   Fe: 6 Br at 2.62 Å
   Fe: 6 Br at 2.60–2.62 Å
   Fe: 6 Br at 2.61–2.62 Å
   Br: 2 Fe at 2.60–2.62 Å, 2 Tl at 3.30–3.34 Å
   Br: 2 Fe at 2.62 Å, 3 Tl at 3.50–3.61 Å
   Br: 2 Fe at 2.61–2.62 Å, 3 Tl at 3.39–3.63 Å